Relaxed crystal structures (computed, machine-learned potential, ±0.05 eV per atom)

Ba2CuAlF9
Space group P2_1 (No. 4), 26 atoms in the conventional cell
Cell: a = 5.390 Å, b = 7.279 Å, c = 9.116 Å, β = 90.71 °
Ba ×2; neighbours 12 F at 2.61–3.31 Å
Ba ×2; neighbours 12 F at 2.63–3.05 Å
Al ×2; neighbours 6 F at 1.74–1.85 Å
Cu ×2; neighbours 5 F at 1.86–2.02 Å
F ×2; neighbours 1 Cu at 1.86 Å, 3 Ba at 2.63–2.83 Å
F ×2; neighbours 1 Al at 1.77 Å, 3 Ba at 2.74–3.05 Å
F ×2; neighbours 1 Cu at 1.88 Å, 3 Ba at 2.63–2.90 Å
F ×2; neighbours 1 Al at 1.78 Å, 3 Ba at 2.74–3.03 Å
F ×2; neighbours 1 Cu at 2.00 Å, 3 Ba at 2.61–3.28 Å
F ×2; neighbours 1 Al at 1.81 Å, 2 Ba at 2.74–2.76 Å
F ×2; neighbours 1 Al at 1.85 Å, 1 Cu at 2.02 Å, 2 Ba at 2.83 Å
F ×2; neighbours 1 Al at 1.74 Å, 3 Ba at 2.67–3.31 Å
F ×2; neighbours 1 Al at 1.85 Å, 1 Cu at 1.97 Å, 2 Ba at 2.81–2.86 Å
Volume 178.8 Å³ per formula unit, formation energy -46.95 eV per formula unit

Sr2MgCuO4
Space group P4/mmm (No. 123), 8 atoms in the conventional cell
Cell: a = 3.972 Å, c = 6.774 Å
Sr ×2; neighbours 8 O at 2.59–2.63 Å
Mg ×1; neighbours 4 O at 1.99 Å
Cu ×1; neighbours 4 O at 1.99 Å
O ×2; neighbours 2 Cu at 1.99 Å, 4 Sr at 2.63 Å
O ×2; neighbours 2 Mg at 1.99 Å, 4 Sr at 2.59 Å
Volume 106.9 Å³ per formula unit, formation energy -19.07 eV per formula unit
Same arrangement of atoms: Sr2MgCrO4, Sr2MgVO4

SrCa7Mn6Ti2O24
Space group P1 (No. 1), 160 atoms in the conventional cell
Cell: a = 10.587 Å, b = 10.629 Å, c = 14.989 Å, α = 90.00 °, β = 90.00 °, γ = 90.02 °
Sr: neighbours 12 O at 2.40–3.12 Å
Ca: neighbours 10 to 12 O at 2.31–3.15 Å
Ti: neighbours 6 O at 1.91–1.97 Å
Mn: neighbours 6 O at 1.85–1.94 Å
O: neighbours 0 to 2 Ti at 1.91–1.97 Å, 1 to 4 Ca at 2.31–3.15 Å, 0 to 3 Sr at 2.40–3.12 Å, 0 to 2 Mn at 1.85–1.94 Å
Volume 421.7 Å³ per formula unit, formation energy -110.60 eV per formula unit

TaB2
Space group P6/mmm (No. 191), 3 atoms in the conventional cell
Cell: a = 3.080 Å, c = 3.321 Å
Ta ×1; neighbours 12 B at 2.43 Å, 8 Ta at 3.08–3.32 Å
B ×2; neighbours 3 B at 1.78 Å, 6 Ta at 2.43 Å
Volume 27.3 Å³ per formula unit, formation energy -2.08 eV per formula unit
Same arrangement of atoms: TmB2, CaSi2, HfB2, MnB2

Lu10Mn13C18
Space group I-43m (No. 217), 82 atoms in the conventional cell
Cell: a = 9.924 Å
Lu ×12; neighbours 8 C at 2.39–2.57 Å, 8 Mn at 3.05–4.12 Å, 8 Lu at 3.51–3.59 Å
Lu ×8; neighbours 6 C at 2.54–2.58 Å, 10 Mn at 3.04–3.55 Å, 6 Lu at 3.59 Å
Mn ×2; neighbours 12 Mn at 2.78 Å, 4 Lu at 3.55 Å
Mn ×24; neighbours 3 C at 1.87–2.04 Å, 4 Mn at 2.20–2.78 Å, 7 Lu at 3.04–4.12 Å
C ×24; neighbours 2 Mn at 1.87 Å, 4 Lu at 2.39–2.58 Å
C ×12; neighbours 1 C at 1.37 Å, 2 Mn at 2.04 Å, 4 Lu at 2.57 Å
Volume 488.7 Å³ per formula unit, formation energy -14.78 eV per formula unit
Same arrangement of atoms: Ho10Mn13C18, Er10Mn13C18, Tm10Mn13C18, Y10Mn13C18

Y2PdGe6
Space group Amm2 (No. 38), 18 atoms in the conventional cell
Cell: a = 4.062 Å, b = 3.983 Å, c = 21.725 Å
Y ×2; neighbours 10 Ge at 2.96–3.13 Å, 6 Y at 3.98–4.06 Å
Y ×2; neighbours 10 Ge at 3.06–3.37 Å, 4 Pd at 3.11 Å, 6 Y at 3.98–4.06 Å
Ge ×2; neighbours 2 Pd at 2.46 Å, 5 Ge at 2.47–2.84 Å, 2 Y at 3.32 Å
Ge ×2; neighbours 5 Ge at 2.47–2.84 Å, 2 Y at 2.98 Å
Ge ×2; neighbours 2 Pd at 2.45 Å, 5 Ge at 2.47–2.84 Å, 2 Y at 3.37 Å
Ge ×2; neighbours 5 Ge at 2.47–2.84 Å, 2 Y at 2.98 Å
Ge ×2; neighbours 1 Pd at 2.40 Å, 2 Ge at 2.52 Å, 6 Y at 3.06–3.13 Å
Ge ×2; neighbours 2 Ge at 2.52 Å, 6 Y at 2.96–3.36 Å
Pd ×2; neighbours 5 Ge at 2.40–2.46 Å, 4 Y at 3.11 Å
Volume 175.7 Å³ per formula unit, formation energy -5.07 eV per formula unit